Crystal structure (calculated, machine-learned potential, ±0.05 eV per atom)

### Ba3IrC3N3
Space group P6_3/m (No. 176), 20 atoms in the conventional cell
Cell: a = 9.197 Å, c = 5.745 Å
Ba ×6 at 0.9291 0.6219 0.7500
Ir ×2 at 0.3333 0.6667 0.7500
C ×6 at 0.3002 0.8545 0.7500
N ×6 at 0.2740 0.9731 0.7500
Volume 210.4 Å³ per formula unit, formation energy -6.64 eV per formula unit